## Crystal structure (computed, from a machine-learned potential, ±3 kJ/mol per atom)

### Ba2Cu2HgGdO7
Space group P4/mmm (No. 123), 13 atoms in the conventional cell
Cell: a = 3.846 Å, c = 12.464 Å
Ba ×2 at 0.5000 0.5000 0.2046
Gd ×1 at 0.5000 0.5000 0.5000
Cu ×2 at 0.0000 0.0000 0.3663
Hg ×1 at 0.0000 0.0000 0.0000
O ×2 at 0.0000 0.0000 0.1652
O ×4 at 0.0000 0.5000 0.3842
O ×1 at 0.5000 0.5000 0.0000
Volume 184.4 Å³ per formula unit, formation energy -2506 kJ/mol